Crystal structures (computed, ±3 kJ/mol per atom)

Hf3N2O3
Space group Cmcm (No. 63), 32 atoms in the conventional cell
Cell: a = 4.034 Å, b = 10.493 Å, c = 10.512 Å
Hf ×4 at 0.0000 0.1917 0.2500; neighbours 4 O at 2.10–2.11 Å, 2 N at 2.13 Å
Hf ×8 at 0.0000 0.1439 0.9424; neighbours 3 O at 2.06–2.30 Å, 3 N at 2.11–2.19 Å
N ×8 at 0.0000 0.3010 0.4211; neighbours 4 Hf at 2.11–2.19 Å
O ×4 at 0.0000 0.2477 0.7500; neighbours 4 Hf at 2.11–2.30 Å
O ×8 at 0.0000 0.0437 0.1160; neighbours 3 Hf at 2.06–2.11 Å
Volume 111.2 Å³ per formula unit, formation energy -2262 kJ/mol

Hf2N2O
Space group P1 (No. 1), 40 atoms in the conventional cell
Cell: a = 8.652 Å, b = 8.704 Å, c = 8.706 Å, α = 109.64 °, β = 109.37 °, γ = 109.22 °
Hf ×1 at 0.9995 0.5005 0.9977; neighbours 4 O at 2.09–2.14 Å, 2 N at 2.11–2.14 Å
Hf ×1 at 0.5373 0.7507 0.2846; neighbours 4 N at 2.12–2.24 Å, 2 O at 2.12–2.23 Å
Hf ×1 at 0.2479 0.7140 0.4637; neighbours 4 N at 2.12–2.23 Å, 2 O at 2.13–2.17 Å
Hf ×1 at 0.2513 0.2164 0.9661; neighbours 4 N at 2.12–2.21 Å, 2 O at 2.14–2.18 Å
Hf ×1 at 0.9575 0.2436 0.2157; neighbours 3 N at 2.06–2.20 Å, 3 O at 2.10–2.23 Å
Hf ×1 at 0.2263 0.9658 0.2575; neighbours 4 N at 2.09–2.18 Å, 2 O at 2.18–2.27 Å
Hf ×1 at 0.4993 0.0009 0.0003; neighbours 2 O at 2.14–2.16 Å, 4 N at 2.15–2.19 Å
Hf ×1 at 0.4998 0.4904 0.4972; neighbours 5 N at 2.10–2.19 Å, 1 O at 2.27 Å
Hf ×1 at 0.7807 0.0361 0.7486; neighbours 4 N at 2.12–2.21 Å, 2 O at 2.12–2.24 Å
Hf ×1 at 0.7123 0.4724 0.2608; neighbours 4 N at 2.09–2.24 Å, 2 O at 2.21–2.25 Å
Hf ×1 at 0.9990 0.9988 0.5091; neighbours 5 N at 2.11–2.21 Å, 1 O at 2.30 Å
Hf ×1 at 0.2866 0.5283 0.7376; neighbours 4 N at 2.09–2.23 Å, 2 O at 2.20–2.26 Å
Hf ×1 at 0.0436 0.7622 0.7853; neighbours 4 N at 2.08–2.18 Å, 2 O at 2.24–2.28 Å
Hf ×1 at 0.7469 0.2833 0.5337; neighbours 5 N at 2.11–2.26 Å, 1 O at 2.22 Å
Hf ×1 at 0.7456 0.7798 0.0295; neighbours 3 N at 2.06–2.14 Å, 3 O at 2.12–2.25 Å
Hf ×1 at 0.4616 0.2480 0.7093; neighbours 5 N at 2.14–2.23 Å, 1 O at 2.17 Å
N ×1 at 0.2705 0.7328 0.2219; neighbours 4 Hf at 2.13–2.23 Å
N ×1 at 0.2231 0.4498 0.4599; neighbours 4 Hf at 2.09–2.23 Å
N ×1 at 0.2625 0.7722 0.7283; neighbours 4 Hf at 2.09–2.23 Å
N ×1 at 0.7763 0.7255 0.2556; neighbours 4 Hf at 2.11–2.24 Å
N ×1 at 0.2745 0.0134 0.0479; neighbours 4 Hf at 2.14–2.18 Å
N ×1 at 0.4536 0.4656 0.2274; neighbours 4 Hf at 2.12–2.17 Å
N ×1 at 0.9865 0.9583 0.7308; neighbours 4 Hf at 2.08–2.21 Å
N ×1 at 0.2375 0.9645 0.5115; neighbours 4 Hf at 2.12–2.18 Å
N ×1 at 0.2247 0.2755 0.7413; neighbours 4 Hf at 2.10–2.23 Å
N ×1 at 0.5468 0.5387 0.7741; neighbours 4 Hf at 2.06–2.19 Å
N ×1 at 0.4675 0.2273 0.4558; neighbours 4 Hf at 2.09–2.17 Å
N ×1 at 0.7282 0.9853 0.9527; neighbours 4 Hf at 2.12–2.20 Å
N ×1 at 0.7415 0.2290 0.2714; neighbours 4 Hf at 2.06–2.24 Å
N ×1 at 0.7767 0.5488 0.5378; neighbours 4 Hf at 2.09–2.23 Å
N ×1 at 0.7555 0.0306 0.4851; neighbours 4 Hf at 2.12–2.21 Å
N ×1 at 0.7321 0.2687 0.7830; neighbours 4 Hf at 2.11–2.26 Å
O ×1 at 0.9555 0.7257 0.9910; neighbours 4 Hf at 2.12–2.27 Å
O ×1 at 0.9644 0.5069 0.2312; neighbours 4 Hf at 2.14–2.23 Å
O ×1 at 0.4910 0.7658 0.0370; neighbours 4 Hf at 2.12–2.26 Å
O ×1 at 0.0454 0.2781 0.0118; neighbours 4 Hf at 2.13–2.24 Å
O ×1 at 0.0135 0.0433 0.2674; neighbours 4 Hf at 2.10–2.30 Å
O ×1 at 0.5313 0.7742 0.5449; neighbours 4 Hf at 2.12–2.27 Å
O ×1 at 0.0381 0.4946 0.7714; neighbours 4 Hf at 2.09–2.28 Å
O ×1 at 0.5082 0.2341 0.9640; neighbours 4 Hf at 2.14–2.25 Å
Volume 63.2 Å³ per formula unit, formation energy -1151 kJ/mol

Hf2N2O
Space group P1 (No. 1), 40 atoms in the conventional cell
Cell: a = 8.692 Å, b = 8.694 Å, c = 8.695 Å, α = 109.52 °, β = 109.37 °, γ = 109.45 °
Hf ×1 at 0.9757 0.2193 0.2580; neighbours 4 N at 2.08–2.20 Å, 2 O at 2.18–2.30 Å
Hf ×1 at 0.9916 0.9945 0.4882; neighbours 4 N at 2.10–2.19 Å, 2 O at 2.20–2.23 Å
Hf ×1 at 0.7882 0.2436 0.5377; neighbours 3 N at 2.09–2.17 Å, 3 O at 2.14–2.19 Å
Hf ×1 at 0.7206 0.7514 0.9700; neighbours 4 N at 2.09–2.15 Å, 2 O at 2.26–2.29 Å
Hf ×1 at 0.2458 0.0332 0.2777; neighbours 4 N at 2.09–2.19 Å, 2 O at 2.20–2.23 Å
Hf ×1 at 0.2537 0.5389 0.7828; neighbours 3 N at 2.08–2.18 Å, 3 O at 2.12–2.21 Å
Hf ×1 at 0.4850 0.9890 0.9912; neighbours 4 N at 2.09–2.17 Å, 2 O at 2.23–2.25 Å
Hf ×1 at 0.5015 0.5103 0.4942; neighbours 4 N at 2.08–2.18 Å, 2 O at 2.24–2.27 Å
Hf ×1 at 0.9978 0.5036 0.0120; neighbours 4 N at 2.08–2.19 Å, 2 O at 2.22–2.25 Å
Hf ×1 at 0.4679 0.7202 0.2518; neighbours 5 N at 2.11–2.26 Å, 1 O at 2.30 Å
Hf ×1 at 0.5454 0.2861 0.7612; neighbours 3 N at 2.06–2.14 Å, 3 O at 2.16–2.27 Å
Hf ×1 at 0.7435 0.9614 0.7102; neighbours 4 N at 2.09–2.23 Å, 2 O at 2.16–2.21 Å
Hf ×1 at 0.7488 0.4676 0.2136; neighbours 5 N at 2.13–2.23 Å, 1 O at 2.22 Å
Hf ×1 at 0.2909 0.2514 0.0408; neighbours 4 N at 2.15–2.17 Å, 2 O at 2.15 Å
Hf ×1 at 0.2093 0.7442 0.4598; neighbours 5 N at 2.12–2.21 Å, 1 O at 2.23 Å
Hf ×1 at 0.0326 0.7857 0.7476; neighbours 4 N at 2.11–2.24 Å, 2 O at 2.15–2.22 Å
N ×1 at 0.0455 0.2751 0.5360; neighbours 4 Hf at 2.12–2.19 Å
N ×1 at 0.7638 0.2290 0.7734; neighbours 4 Hf at 2.10–2.19 Å
N ×1 at 0.5122 0.7684 0.0418; neighbours 4 Hf at 2.13–2.18 Å
N ×1 at 0.2306 0.2758 0.2654; neighbours 4 Hf at 2.08–2.19 Å
N ×1 at 0.4884 0.2220 0.9509; neighbours 4 Hf at 2.06–2.23 Å
N ×1 at 0.0076 0.4636 0.2376; neighbours 4 Hf at 2.08–2.20 Å
N ×1 at 0.7749 0.7282 0.7419; neighbours 4 Hf at 2.11–2.23 Å
N ×1 at 0.7297 0.9670 0.4567; neighbours 4 Hf at 2.09–2.19 Å
N ×1 at 0.2384 0.7720 0.2263; neighbours 4 Hf at 2.13–2.21 Å
N ×1 at 0.2603 0.9896 0.0322; neighbours 4 Hf at 2.09–2.17 Å
N ×1 at 0.4677 0.7417 0.5182; neighbours 4 Hf at 2.08–2.26 Å
N ×1 at 0.7708 0.5449 0.0096; neighbours 4 Hf at 2.09–2.14 Å
N ×1 at 0.2720 0.7567 0.7262; neighbours 4 Hf at 2.08–2.24 Å
N ×1 at 0.9668 0.9538 0.2268; neighbours 4 Hf at 2.09–2.20 Å
N ×1 at 0.9553 0.7324 0.4686; neighbours 4 Hf at 2.12–2.20 Å
N ×1 at 0.5420 0.5108 0.2702; neighbours 4 Hf at 2.09–2.16 Å
O ×1 at 0.4510 0.4806 0.7222; neighbours 4 Hf at 2.12–2.29 Å
O ×1 at 0.0375 0.0502 0.7740; neighbours 4 Hf at 2.15–2.23 Å
O ×1 at 0.7219 0.2348 0.2743; neighbours 4 Hf at 2.14–2.30 Å
O ×1 at 0.5361 0.2611 0.4895; neighbours 4 Hf at 2.16–2.27 Å
O ×1 at 0.2200 0.4479 0.9810; neighbours 4 Hf at 2.16–2.30 Å
O ×1 at 0.7420 0.0186 0.9711; neighbours 4 Hf at 2.16–2.26 Å
O ×1 at 0.9931 0.5355 0.7646; neighbours 4 Hf at 2.15–2.25 Å
O ×1 at 0.2744 0.0399 0.5447; neighbours 4 Hf at 2.16–2.23 Å
Volume 63.3 Å³ per formula unit, formation energy -1156 kJ/mol

Hf2N2O
Space group P1 (No. 1), 40 atoms in the conventional cell
Cell: a = 8.330 Å, b = 8.506 Å, c = 8.888 Å, α = 63.71 °, β = 67.26 °, γ = 78.56 °
Hf ×1 at 0.4578 0.9734 0.5298; neighbours 4 O at 2.02–2.15 Å, 2 N at 2.10–2.16 Å
Hf ×1 at 0.4737 0.4565 0.7489; neighbours 2 O at 2.08–2.21 Å, 4 N at 2.14–2.29 Å
Hf ×1 at 0.3459 0.6454 0.0996; neighbours 4 N at 1.97–2.19 Å, 2 O at 2.23–2.49 Å
Hf ×1 at 0.1961 0.7124 0.5440; neighbours 4 N at 2.06–2.18 Å, 2 O at 2.13–2.20 Å
Hf ×1 at 0.9896 0.9748 0.1718; neighbours 3 N at 2.05–2.39 Å, 4 O at 2.19–2.51 Å
Hf ×1 at 0.7746 0.7663 0.6677; neighbours 3 N at 2.09–2.31 Å, 3 O at 2.10–2.16 Å
Hf ×1 at 0.4829 0.0036 0.8784; neighbours 2 O at 2.11–2.25 Å, 4 N at 2.12–2.26 Å
Hf ×1 at 0.9203 0.5120 0.4205; neighbours 5 N at 2.08–2.49 Å, 2 O at 2.27–2.33 Å
Hf ×1 at 0.0472 0.4199 0.9736; neighbours 5 N at 2.10–2.39 Å, 1 O at 2.29 Å
Hf ×1 at 0.2771 0.3475 0.5174; neighbours 6 N at 2.08–3.03 Å, 1 O at 2.12 Å
Hf ×1 at 0.2975 0.2328 0.2045; neighbours 5 N at 2.04–2.33 Å, 1 O at 2.24 Å
Hf ×1 at 0.8425 0.7678 0.9995; neighbours 4 N at 2.01–2.59 Å, 2 O at 2.06–2.21 Å
Hf ×1 at 0.0154 0.0412 0.6584; neighbours 4 N at 2.00–2.56 Å, 1 O at 2.11 Å
Hf ×1 at 0.7403 0.2577 0.3176; neighbours 5 N at 2.09–2.60 Å, 1 O at 2.11 Å
Hf ×1 at 0.7795 0.2494 0.8628; neighbours 5 N at 1.99–2.85 Å, 1 O at 2.32 Å
Hf ×1 at 0.5817 0.6330 0.3305; neighbours 4 N at 2.00–2.51 Å, 2 O at 2.07–2.14 Å
N ×1 at 0.2314 0.8797 0.0623; neighbours 3 Hf at 1.97–2.21 Å
N ×1 at 0.1721 0.4348 0.2983; neighbours 4 Hf at 2.08–2.21 Å
N ×1 at 0.6339 0.3917 0.5077; neighbours 5 Hf at 2.05–3.03 Å
N ×1 at 0.2306 0.4430 0.7212; neighbours 4 Hf at 2.12–2.17 Å
N ×1 at 0.9854 0.7096 0.7803; neighbours 5 Hf at 2.07–2.56 Å
N ×1 at 0.7616 0.0059 0.7304; neighbours 5 Hf at 2.00–2.85 Å
N ×1 at 0.2349 0.9877 0.4672; neighbours 4 Hf at 2.10–2.29 Å
N ×1 at 0.5874 0.7525 0.0526; neighbours 4 Hf at 2.01–2.26 Å
N ×1 at 0.3359 0.6098 0.3583; neighbours 4 Hf at 2.00–2.15 Å
N ×1 at 0.7279 0.5128 0.7154; neighbours 4 Hf at 2.09–2.49 Å
N ×1 at 0.0003 0.2926 0.6243; neighbours 4 Hf at 2.01–2.19 Å
N ×1 at 0.8642 0.5090 0.1792; neighbours 5 Hf at 2.09–2.51 Å
N ×1 at 0.8489 0.2520 0.0524; neighbours 4 Hf at 1.99–2.39 Å
N ×1 at 0.0704 0.1768 0.2041; neighbours 4 Hf at 2.04–2.60 Å
N ×1 at 0.5037 0.2012 0.9526; neighbours 4 Hf at 2.12–2.33 Å
N ×1 at 0.4890 0.2392 0.3282; neighbours 4 Hf at 2.09–2.29 Å
O ×1 at 0.7333 0.9810 0.4374; neighbours 4 Hf at 2.11–2.51 Å
O ×1 at 0.3511 0.1026 0.6917; neighbours 3 Hf at 2.02–2.12 Å
O ×1 at 0.8040 0.7765 0.2565; neighbours 4 Hf at 2.14–2.33 Å
O ×1 at 0.4634 0.7178 0.5347; neighbours 4 Hf at 2.07–2.21 Å
O ×1 at 0.2979 0.4910 0.9747; neighbours 4 Hf at 2.08–2.29 Å
O ×1 at 0.5037 0.8003 0.7739; neighbours 4 Hf at 2.10–2.49 Å
O ×1 at 0.9916 0.7418 0.4447; neighbours 4 Hf at 2.13–2.36 Å
O ×1 at 0.9552 0.9968 0.9271; neighbours 4 Hf at 2.06–2.32 Å
Volume 65.1 Å³ per formula unit, formation energy -1022 kJ/mol